Crystal structures (calculated, machine-learned potential, ±1.2 kcal/mol per atom)

### Ni2PO5
Space group Imma (No. 74), 32 atoms in the conventional cell
Cell: a = 5.247 Å, b = 5.281 Å, c = 11.855 Å
Ni ×4 at 0.2500 0.2500 0.7500
Ni ×4 at 0.0000 0.0000 0.0000
P ×4 at 0.5000 0.7500 0.8773
O ×8 at 0.2435 0.7500 0.5538
O ×8 at 0.5000 0.9961 0.8074
O ×4 at 0.5000 0.2500 0.6339
Volume 82.1 Å³ per formula unit, formation energy -327 kcal/mol

### Li4Fe2C4SO16
Space group Fddd (No. 70), 216 atoms in the conventional cell, origin choice 2
Cell: a = 12.563 Å, b = 12.959 Å, c = 14.178 Å
Li ×16 at 0.6250 0.3287 0.1250
Li ×16 at 0.8305 0.1250 0.1250
Fe ×16 at 0.5000 0.5000 0.0000
C ×32 at 0.7739 0.2779 0.2934
S ×8 at 0.8750 0.8750 0.3750
O ×32 at 0.2642 0.8492 0.2317
O ×32 at 0.9448 0.8071 0.3185
O ×32 at 0.2113 0.7728 0.3642
O ×32 at 0.0986 0.9613 0.2170
Volume 288.5 Å³ per formula unit, formation energy -1100 kcal/mol

### BiAuO2
Space group P2_1/m (No. 11), 8 atoms in the conventional cell
Cell: a = 6.419 Å, b = 3.561 Å, c = 6.707 Å, β = 116.65 °
Bi ×2 at 0.4302 0.7500 0.7342
Au ×2 at 0.0295 0.7500 0.1867
O ×2 at 0.6208 0.2500 0.6934
O ×2 at 0.3175 0.2500 0.9191
Volume 68.5 Å³ per formula unit, formation energy -64 kcal/mol

### Na2La2Ga2SiS5O24
Space group P1 (No. 1), 108 atoms in the conventional cell
Cell: a = 8.376 Å, b = 8.517 Å, c = 23.280 Å, α = 88.96 °, β = 88.51 °, γ = 60.72 °
Na: neighbours 5 to 7 O at 2.21–3.03 Å
La: neighbours 7 to 9 O at 2.19–3.37 Å, 0 to 1 Si at 2.98 Å
Ga: neighbours 4 to 6 O at 1.78–2.21 Å
Si: neighbours 4 O at 1.58–1.68 Å, 0 to 1 La at 2.98 Å
S: neighbours 4 O at 1.43–1.53 Å
O: neighbours 0 to 1 Si at 1.58–1.68 Å, 0 to 2 La at 2.19–3.37 Å, 0 to 1 Na at 2.21–3.03 Å, 0 to 1 S at 1.43–1.53 Å, 0 to 1 Ga at 1.78–2.21 Å
Volume 482.7 Å³ per formula unit, formation energy -1835 kcal/mol

### NiBiO3
Space group R3m (No. 160), 15 atoms in the conventional cell
Cell: a = 5.417 Å, c = 6.753 Å
Ni ×3 at 0.3333 0.6667 0.1714
Bi ×3 at 0.3333 0.6667 0.6071
O ×9 at 0.9830 0.4915 0.0283
Volume 57.2 Å³ per formula unit, formation energy -120 kcal/mol
Same arrangement of atoms: CuBiO3, ZnBiO3, PbZrO3

### La6Co11Ga3
Space group I4cm (No. 108), 80 atoms in the conventional cell
Cell: a = 8.090 Å, c = 23.025 Å
La ×4 at 0.5000 0.5000 0.8983
La ×4 at 0.0000 0.0000 0.6046
La ×8 at 0.3356 0.1644 0.6824
La ×8 at 0.1715 0.3285 0.8112
Ga ×4 at 0.0000 0.0000 0.7501
Ga ×8 at 0.3791 0.1209 0.9076
Co ×4 at 0.5000 0.0000 0.5020
Co ×8 at 0.3217 0.1783 0.5575
Co ×8 at 0.1743 0.3257 0.9461
Co ×16 at 0.7895 0.0662 0.5019
Co ×8 at 0.1141 0.3859 0.5890
Volume 376.8 Å³ per formula unit, formation energy -102 kcal/mol
Same arrangement of atoms: Pr6Fe11Al3, Nd6Fe11Al3, Ce6Fe11Al3, La6Fe11Al3

Crystal structures (±0.05 eV/atom)

TlGeI3
Space group Pnma (No. 62), 20 atoms in the conventional cell
Cell: a = 10.050 Å, b = 4.339 Å, c = 16.048 Å
Tl ×4 at 0.4390 0.2500 0.6719; neighbours 8 I at 3.52–3.66 Å
Ge ×4 at 0.1626 0.2500 0.4402; neighbours 5 I at 2.82–3.00 Å
I ×4 at 0.4784 0.7500 0.1150; neighbours 2 Ge at 2.99 Å, 1 Tl at 3.52 Å
I ×4 at 0.3373 0.7500 0.5082; neighbours 2 Ge at 3.00 Å, 3 Tl at 3.56–3.66 Å
I ×4 at 0.2086 0.7500 0.7838; neighbours 1 Ge at 2.82 Å, 4 Tl at 3.54–3.65 Å
Volume 175.0 Å³ per formula unit, formation energy -0.456 eV/atom

---

ErPt2In
Space group Fm-3m (No. 225), 16 atoms in the conventional cell
Cell: a = 6.658 Å
Er ×4 at 0.0000 0.5000 0.0000; neighbours 8 Pt at 2.88 Å, 6 In at 3.33 Å, 12 Er at 4.71 Å
In ×4 at 0.0000 0.5000 0.5000; neighbours 8 Pt at 2.88 Å, 6 Er at 3.33 Å
Pt ×8 at 0.2500 0.7500 0.7500; neighbours 4 Er at 2.88 Å, 4 In at 2.88 Å, 6 Pt at 3.33 Å
Volume 73.8 Å³ per formula unit, formation energy -0.958 eV/atom
Same arrangement of atoms: TmHfRu2, PaPt2Ga, GdYRh2, LuThTc2

---

Na3ZnB5O10
Space group P2_1/c (No. 14), 76 atoms in the conventional cell
Cell: a = 6.510 Å, b = 18.110 Å, c = 7.887 Å, β = 114.44 °
Na ×4 at 0.8327 0.4199 0.6094; neighbours 6 O at 2.29–3.01 Å
Na ×4 at 0.8705 0.4304 0.1582; neighbours 6 O at 2.27–2.79 Å
Na ×4 at 0.2956 0.2588 0.4193; neighbours 7 O at 2.30–2.91 Å
Zn ×4 at 0.3564 0.4044 0.1971; neighbours 4 O at 1.93–1.98 Å
B ×4 at 0.6821 0.9234 0.6595; neighbours 3 O at 1.33–1.41 Å
B ×4 at 0.2953 0.7032 0.6700; neighbours 3 O at 1.34–1.40 Å
B ×4 at 0.5626 0.1658 0.2706; neighbours 4 O at 1.46 Å
B ×4 at 0.0497 0.8049 0.5024; neighbours 3 O at 1.32–1.41 Å
B ×4 at 0.6722 0.5714 0.4649; neighbours 3 O at 1.34–1.40 Å
O ×4 at 0.4325 0.3575 0.8747; neighbours 2 B at 1.37–1.46 Å, 1 Na at 2.37 Å
O ×4 at 0.4768 0.1300 0.0874; neighbours 2 B at 1.38–1.47 Å, 2 Na at 2.42 Å
O ×4 at 0.7389 0.5399 0.6325; neighbours 1 B at 1.34 Å, 1 Zn at 1.98 Å, 2 Na at 2.29–2.45 Å
O ×4 at 0.3300 0.6303 0.6949; neighbours 1 B at 1.34 Å, 1 Zn at 1.96 Å, 2 Na at 2.35–2.37 Å
O ×4 at 0.9150 0.2710 0.4578; neighbours 2 B at 1.40 Å, 1 Na at 2.63 Å
O ×4 at 0.1273 0.3260 0.1484; neighbours 1 B at 1.32 Å, 1 Zn at 1.98 Å, 3 Na at 2.30–2.91 Å
O ×4 at 0.7406 0.9569 0.5361; neighbours 1 B at 1.33 Å, 1 Zn at 1.93 Å, 1 Na at 2.27 Å
O ×4 at 0.2001 0.6452 0.1236; neighbours 2 B at 1.38–1.47 Å, 2 Na at 2.49 Å
O ×4 at 0.2444 0.4547 0.6616; neighbours 2 B at 1.40 Å, 3 Na at 2.62–3.01 Å
O ×4 at 0.4609 0.7455 0.2586; neighbours 2 B at 1.37–1.46 Å, 2 Na at 2.37–2.53 Å
Volume 211.6 Å³ per formula unit, formation energy -2.549 eV/atom

---

Na4Ca2Nb2Si3S3O24
Space group P1 (No. 1), 114 atoms in the conventional cell
Cell: a = 8.929 Å, b = 8.940 Å, c = 22.461 Å, α = 91.15 °, β = 90.55 °, γ = 119.76 °
Na: neighbours 5 to 8 O at 2.13–3.04 Å
Ca: neighbours 5 to 7 O at 2.14–2.92 Å
Nb: neighbours 6 O at 1.82–2.29 Å
Si: neighbours 4 O at 1.56–1.75 Å
S: neighbours 4 O at 1.43–1.55 Å
O: neighbours 0 to 1 Si at 1.56–1.75 Å, 0 to 2 Ca at 2.14–2.92 Å, 0 to 3 Na at 2.13–3.04 Å, 0 to 1 S at 1.43–1.55 Å, 0 to 1 Nb at 1.82–2.29 Å
Volume 518.6 Å³ per formula unit, formation energy -2.460 eV/atom

---

Ho2RhGe2
Space group C2/m (No. 12), 20 atoms in the conventional cell
Cell: a = 10.385 Å, b = 4.239 Å, c = 10.140 Å, β = 117.08 °
Ho ×4 at 0.6877 0.5000 0.6148; neighbours 6 Ge at 2.96–3.05 Å, 2 Rh at 3.04 Å, 9 Ho at 3.46–4.24 Å
Ho ×4 at 0.0077 0.0000 0.8302; neighbours 7 Ge at 2.95–3.27 Å, 4 Rh at 3.00–3.19 Å, 7 Ho at 3.46–4.24 Å
Ge ×4 at 0.9790 0.5000 0.6166; neighbours 1 Rh at 2.56 Å, 1 Ge at 2.59 Å, 7 Ho at 2.95–3.05 Å
Ge ×4 at 0.8565 0.5000 0.9415; neighbours 3 Rh at 2.47–2.67 Å, 1 Ge at 2.66 Å, 6 Ho at 2.96–3.27 Å
Rh ×4 at 0.7259 0.0000 0.8449; neighbours 4 Ge at 2.47–2.67 Å, 6 Ho at 3.00–3.19 Å
Volume 99.4 Å³ per formula unit, formation energy -1.029 eV/atom

---

Er15Fe4Ru4C25
Space group P3 (No. 143), 48 atoms in the conventional cell
Cell: a = 11.980 Å, c = 5.038 Å
Er ×3 at 0.2180 0.2617 0.7510; neighbours 9 C at 2.49–2.99 Å, 2 Fe at 2.91–3.34 Å, 1 Ru at 3.06 Å, 9 Er at 3.48–4.51 Å
Er ×3 at 0.4528 0.3802 0.2558; neighbours 9 C at 2.47–3.06 Å, 2 Ru at 2.89–3.13 Å, 1 Fe at 3.17 Å, 9 Er at 3.39–4.48 Å
Er ×3 at 0.7003 0.5188 0.7598; neighbours 8 C at 2.40–2.91 Å, 1 Fe at 2.84 Å, 2 Ru at 3.24–3.26 Å, 10 Er at 3.55–4.00 Å
Er ×3 at 0.9691 0.1565 0.2452; neighbours 9 C at 2.40–3.13 Å, 3 Fe at 3.06–3.31 Å, 10 Er at 3.60–4.00 Å
Er ×3 at 0.4998 0.6667 0.4847; neighbours 5 C at 2.36–2.83 Å, 2 Fe at 2.69–2.78 Å, 4 Ru at 3.04–3.19 Å, 8 Er at 3.39–4.51 Å
Fe ×3 at 0.5819 0.6530 0.9748; neighbours 4 C at 1.90–2.62 Å, 2 Ru at 2.62–2.69 Å, 6 Er at 2.69–3.34 Å
Fe ×1 at 0.0000 0.0000 0.7338; neighbours 3 C at 1.85 Å, 9 Er at 2.91–3.31 Å
Ru ×1 at 0.6667 0.3333 0.2622; neighbours 3 C at 1.97 Å, 9 Er at 2.89–3.26 Å
Ru ×3 at 0.2012 0.6708 0.9975; neighbours 3 C at 2.01–2.11 Å, 2 Fe at 2.62–2.69 Å, 2 Ru at 2.79 Å, 6 Er at 3.04–3.19 Å
C ×3 at 0.4572 0.3689 0.7565; neighbours 1 C at 1.38 Å, 5 Er at 2.40–2.54 Å
C ×3 at 0.2112 0.2423 0.2481; neighbours 1 C at 1.36 Å, 5 Er at 2.40–2.55 Å
C ×3 at 0.4578 0.4815 0.8165; neighbours 1 C at 1.38 Å, 1 Fe at 2.00 Å, 1 Ru at 2.11 Å, 5 Er at 2.51–3.06 Å
C ×3 at 0.2355 0.3643 0.2018; neighbours 1 C at 1.36 Å, 1 Ru at 2.01 Å, 5 Er at 2.53–2.99 Å, 1 Fe at 2.62 Å
C ×3 at 0.9766 0.1415 0.7449; neighbours 1 C at 1.35 Å, 1 Fe at 1.85 Å, 4 Er at 2.51–2.60 Å
C ×3 at 0.6979 0.5115 0.2626; neighbours 1 C at 1.35 Å, 1 Ru at 1.97 Å, 5 Er at 2.51–3.13 Å
C ×3 at 0.0131 0.2673 0.7648; neighbours 1 C at 1.35 Å, 1 Fe at 1.90 Å, 5 Er at 2.49–2.86 Å
C ×3 at 0.6513 0.5928 0.2420; neighbours 1 C at 1.35 Å, 1 Fe at 1.90 Å, 5 Er at 2.47–2.91 Å
C ×1 at 0.3333 0.6667 0.7358; neighbours 3 Ru at 2.08 Å, 3 Er at 2.36 Å
Volume 626.2 Å³ per formula unit, formation energy -0.368 eV/atom